Relaxed crystal structures (computed, ±1.2 kcal/mol per atom)

Na6Mn7O10
Space group Cm (No. 8), 46 atoms in the conventional cell
Cell: a = 21.820 Å, b = 3.433 Å, c = 8.527 Å, β = 107.38 °
Na ×2; neighbours 4 O at 2.26–2.39 Å
Na ×2; neighbours 5 O at 2.20–2.52 Å
Na ×2; neighbours 6 O at 2.39–2.94 Å
Na ×2; neighbours 6 O at 2.35–2.74 Å
Na ×2; neighbours 6 O at 2.36–2.66 Å
Na ×2; neighbours 5 O at 2.36–2.76 Å
Mn ×2; neighbours 4 O at 2.01–2.23 Å
Mn ×2; neighbours 4 O at 2.00–2.23 Å, 1 Mn at 2.68 Å
Mn ×2; neighbours 4 O at 2.06–2.10 Å
Mn ×2; neighbours 4 O at 1.95–2.13 Å
Mn ×2; neighbours 4 O at 1.99–2.07 Å, 2 Mn at 2.76 Å
Mn ×2; neighbours 4 O at 2.02–2.07 Å, 1 Mn at 2.68 Å
Mn ×2; neighbours 4 O at 2.02–2.14 Å, 2 Mn at 2.76 Å
O ×2; neighbours 3 Mn at 2.06–2.23 Å, 4 Na at 2.36–2.52 Å
O ×2; neighbours 3 Mn at 2.06–2.08 Å, 3 Na at 2.24–2.74 Å
O ×2; neighbours 3 Mn at 2.03–2.09 Å, 2 Na at 2.26–2.36 Å
O ×2; neighbours 2 Mn at 1.95–2.01 Å, 3 Na at 2.20–2.39 Å
O ×2; neighbours 3 Mn at 2.10–2.13 Å, 3 Na at 2.48–2.94 Å
O ×2; neighbours 3 Mn at 2.05–2.14 Å, 3 Na at 2.45–2.47 Å
O ×2; neighbours 3 Mn at 2.02–2.13 Å, 3 Na at 2.35–2.47 Å
O ×2; neighbours 3 Mn at 2.07 Å, 3 Na at 2.39–2.66 Å
O ×2; neighbours 3 Mn at 1.99–2.07 Å, 4 Na at 2.36–2.76 Å
O ×2; neighbours 2 Mn at 2.00 Å, 4 Na at 2.30–2.43 Å
Volume 304.8 Å³ per formula unit, formation energy −953 kcal/mol

CuBr
Space group Pa-3 (No. 205), 16 atoms in the conventional cell
Cell: a = 6.907 Å
Cu ×8; neighbours 4 Br at 2.47–2.53 Å
Br ×8; neighbours 4 Cu at 2.47–2.53 Å
Volume 41.2 Å³ per formula unit, formation energy −21 kcal/mol
Same arrangement of atoms: GaP, AlSb, AlAs, InAs

Zr6CI12
Space group R-3 (No. 148), 57 atoms in the conventional cell
Cell: a = 14.430 Å, c = 9.940 Å
Zr ×18; neighbours 1 C at 2.26 Å, 5 I at 2.86–3.37 Å
C ×3; neighbours 6 Zr at 2.26 Å
I ×18; neighbours 2 Zr at 2.86 Å
I ×18; neighbours 3 Zr at 2.91–3.37 Å
Volume 597.5 Å³ per formula unit, formation energy −481 kcal/mol
Same arrangement of atoms: Zr6BI12

Tm2PtAg
Space group Fm-3m (No. 225), 16 atoms in the conventional cell
Cell: a = 6.936 Å
Tm ×8; neighbours 4 Pt at 3.00 Å, 4 Ag at 3.00 Å, 6 Tm at 3.47 Å
Ag ×4; neighbours 8 Tm at 3.00 Å, 6 Pt at 3.47 Å
Pt ×4; neighbours 8 Tm at 3.00 Å, 6 Ag at 3.47 Å
Volume 83.4 Å³ per formula unit, formation energy −73 kcal/mol
Same arrangement of atoms: MgTm2Tc, TcNiAl2, Fe2NiGa, HfTaTc2

Zn2SiO5
Space group Imm2 (No. 44), 32 atoms in the conventional cell
Cell: a = 7.672 Å, b = 11.116 Å, c = 5.067 Å
Zn ×8; neighbours 4 O at 1.94–1.98 Å
Si ×4; neighbours 4 O at 1.62 Å
O ×8; neighbours 1 Si at 1.62 Å, 2 Zn at 1.94–1.96 Å
O ×4; neighbours 1 Si at 1.62 Å, 2 Zn at 1.97 Å
O ×4; neighbours 1 O at 1.45 Å, 2 Zn at 1.98 Å
O ×2; neighbours 2 Si at 1.63 Å
O ×2; neighbours 2 O at 1.45 Å
Volume 108.0 Å³ per formula unit, formation energy −377 kcal/mol

YbSe2
Space group P4/nmm (No. 129), 6 atoms in the conventional cell
Cell: a = 3.958 Å, c = 8.269 Å
Yb ×2; neighbours 9 Se at 2.89–3.05 Å
Se ×2; neighbours 4 Se at 2.80 Å, 4 Yb at 3.05 Å
Se ×2; neighbours 5 Yb at 2.89 Å
Volume 64.8 Å³ per formula unit, formation energy −107 kcal/mol
Same arrangement of atoms: LuSe2, TmSe2, TbSe2